Relaxed crystal structures (calculated, from a machine-learned potential, ±5 kJ/mol per atom)

### Pr2Au2In
Space group P4/mbm (No. 127), 10 atoms in the conventional cell
Cell: a = 7.948 Å, c = 3.907 Å
Pr ×4 at 0.6737 0.1737 0.5000; neighbours 6 Au at 2.98–3.11 Å, 4 In at 3.53 Å, 7 Pr at 3.90–4.15 Å
In ×2 at 0.0000 0.0000 0.0000; neighbours 4 Au at 3.13 Å, 8 Pr at 3.53 Å
Au ×4 at 0.1264 0.6264 0.0000; neighbours 1 Au at 2.84 Å, 6 Pr at 2.98–3.11 Å, 2 In at 3.13 Å
Volume 123.4 Å³ per formula unit, formation energy -389 kJ/mol
Same arrangement of atoms: Y2Au2Sn, MgNd2Cu2, MgTb2Cu2, MgDy2Pd2

### Li4Mn3Ti3Sb2O16
Space group Cm (No. 8), 56 atoms in the conventional cell
Cell: a = 10.450 Å, b = 5.873 Å, c = 10.012 Å, β = 91.16 °
Li ×2 at 0.8429 0.5000 0.0907; neighbours 4 O at 1.93–2.02 Å
Li ×2 at 0.5038 0.5000 0.0094; neighbours 4 O at 1.80–1.98 Å
Li ×2 at 0.9877 0.0000 0.5101; neighbours 4 O at 1.91–2.07 Å
Li ×2 at 0.6638 0.0000 0.6274; neighbours 3 O at 1.89–1.95 Å
Ti ×4 at 0.9091 0.2581 0.7849; neighbours 6 O at 1.80–2.22 Å, 1 Ti at 2.84 Å, 1 Mn at 2.89 Å
Ti ×2 at 0.8302 0.0000 0.2748; neighbours 6 O at 1.92–2.00 Å
Mn ×2 at 0.6692 0.5000 0.7984; neighbours 6 O at 2.07–2.16 Å, 2 Ti at 2.89 Å
Mn ×4 at 0.5833 0.7525 0.2765; neighbours 6 O at 1.92–2.22 Å
Sb ×2 at 0.8230 0.5000 0.4931; neighbours 3 O at 2.08 Å
Sb ×2 at 0.6704 0.0000 0.0098; neighbours 6 O at 1.94–2.10 Å
O ×4 at 0.9034 0.2373 0.3838; neighbours 1 Ti at 1.92 Å, 1 Li at 2.07 Å, 1 Sb at 2.08 Å, 1 Mn at 2.19 Å
O ×2 at 0.9868 0.5000 0.6845; neighbours 2 Ti at 1.93 Å, 1 Li at 1.95 Å
O ×2 at 0.8503 0.5000 0.8982; neighbours 2 Ti at 1.93 Å, 1 Li at 1.93 Å, 1 Mn at 2.12 Å
O ×2 at 0.9929 0.0000 0.7007; neighbours 1 Li at 1.91 Å, 2 Ti at 1.95 Å, 1 Mn at 2.07 Å
O ×2 at 0.5005 0.5000 0.1889; neighbours 1 Li at 1.80 Å, 2 Mn at 1.92 Å, 1 Ti at 1.99 Å
O ×4 at 0.7673 0.2498 0.6805; neighbours 1 Ti at 1.80 Å, 1 Li at 1.89 Å, 1 Mn at 2.16 Å
O ×2 at 0.8374 0.0000 0.9108; neighbours 1 Li at 1.98 Å, 1 Sb at 2.02 Å, 2 Ti at 2.12 Å
O ×2 at 0.6472 0.5000 0.3909; neighbours 2 Mn at 1.98 Å, 1 Li at 2.07 Å, 1 Sb at 2.08 Å
O ×4 at 0.7517 0.7832 0.1455; neighbours 1 Ti at 1.98 Å, 1 Li at 2.00 Å, 1 Sb at 2.04 Å, 1 Mn at 2.22 Å
O ×2 at 0.6659 0.0000 0.3734; neighbours 2 Mn at 1.94 Å, 1 Ti at 2.00 Å
O ×4 at 0.5821 0.7534 0.9173; neighbours 1 Li at 1.94 Å, 1 Sb at 1.94 Å, 1 Mn at 2.12 Å, 1 Ti at 2.22 Å
O ×2 at 0.5276 0.0000 0.1543; neighbours 2 Mn at 1.98 Å, 1 Li at 2.02 Å, 1 Sb at 2.10 Å
Volume 307.2 Å³ per formula unit, formation energy -6490 kJ/mol

### Be13Lu
Space group Fm-3c (No. 226), 112 atoms in the conventional cell
Cell: a = 10.091 Å
Lu ×8 at 0.7500 0.7500 0.7500; neighbours 24 Be at 2.96 Å
Be ×96 at 0.0000 0.1143 0.6770; neighbours 10 Be at 2.13–2.31 Å, 2 Lu at 2.96 Å
Be ×8 at 0.0000 0.5000 0.0000; neighbours 12 Be at 2.13 Å
Volume 128.4 Å³ per formula unit, formation energy -258 kJ/mol
Same arrangement of atoms: Be13Sm, Be13Y, LaCu13, EuZn13

### CuP3O9
Space group P-1 (No. 2), 52 atoms in the conventional cell
Cell: a = 9.500 Å, b = 9.552 Å, c = 9.823 Å, α = 108.97 °, β = 103.32 °, γ = 114.90 °
Cu ×2 at 0.2172 0.6860 0.2908; neighbours 5 O at 1.92–2.39 Å
Cu ×2 at 0.2896 0.1002 0.2221; neighbours 5 O at 1.93–2.18 Å
P ×2 at 0.8976 0.8294 0.0670; neighbours 4 O at 1.47–1.63 Å
P ×2 at 0.8194 0.5081 0.0756; neighbours 4 O at 1.47–1.62 Å
P ×2 at 0.6074 0.0234 0.3647; neighbours 4 O at 1.48–1.62 Å
P ×2 at 0.7674 0.0570 0.1446; neighbours 4 O at 1.49–1.55 Å
P ×2 at 0.6464 0.4495 0.2725; neighbours 4 O at 1.47–1.57 Å
P ×2 at 0.5778 0.7232 0.4112; neighbours 4 O at 1.47–1.62 Å
O ×2 at 0.2984 0.9729 0.0213; neighbours 1 P at 1.49 Å, 1 Cu at 1.99 Å
O ×2 at 0.7757 0.6470 0.0591; neighbours 2 P at 1.59 Å
O ×2 at 0.8390 0.9451 0.1737; neighbours 2 P at 1.55–1.63 Å
O ×2 at 0.6232 0.0133 0.2018; neighbours 2 P at 1.55–1.62 Å
O ×2 at 0.2031 0.6123 0.0777; neighbours 1 P at 1.47 Å, 1 Cu at 1.93 Å
O ×2 at 0.6609 0.3968 0.1103; neighbours 2 P at 1.57–1.62 Å
O ×2 at 0.0771 0.8943 0.1676; neighbours 1 P at 1.48 Å, 1 Cu at 1.93 Å
O ×2 at 0.4280 0.9676 0.3357; neighbours 1 P at 1.48 Å, 1 Cu at 2.39 Å
O ×2 at 0.6484 0.8796 0.3712; neighbours 2 P at 1.58 Å
O ×2 at 0.6110 0.5966 0.2843; neighbours 2 P at 1.55–1.62 Å
O ×2 at 0.9066 0.2549 0.2350; neighbours 1 P at 1.54 Å
O ×2 at 0.1555 0.1867 0.0926; neighbours 1 P at 1.47 Å, 1 Cu at 2.18 Å
O ×2 at 0.5184 0.2974 0.2771; neighbours 1 P at 1.47 Å, 1 Cu at 1.98 Å
O ×2 at 0.9759 0.5960 0.2231; neighbours 1 P at 1.48 Å, 1 Cu at 1.92 Å
O ×2 at 0.3910 0.6361 0.3613; neighbours 1 P at 1.47 Å, 1 Cu at 1.94 Å
O ×2 at 0.8136 0.5183 0.4142; neighbours 1 P at 1.55 Å
O ×2 at 0.2455 0.8020 0.5052; neighbours 1 P at 1.48 Å, 1 Cu at 1.92 Å
O ×2 at 0.6940 0.7730 0.5713; neighbours 1 P at 1.48 Å, 1 Cu at 1.93 Å
Volume 172.8 Å³ per formula unit, formation energy -2424 kJ/mol

### CaH8Cl2O4
Space group P2_1/c (No. 14), 90 atoms in the conventional cell
Cell: a = 8.929 Å, b = 10.157 Å, c = 12.730 Å, β = 116.27 °
Ca ×2 at 0.0000 0.5000 0.5000; neighbours 6 Cl at 2.70–2.76 Å
Ca ×4 at 0.2513 0.5461 0.1405; neighbours 7 O at 2.37–2.68 Å, 1 Cl at 2.85 Å
H ×4 at 0.1535 0.3447 0.2752; neighbours 1 O at 0.97 Å
H ×4 at 0.0510 0.3084 0.1442; neighbours 1 O at 0.97 Å
H ×4 at 0.5474 0.5176 0.3833; neighbours 1 O at 0.97 Å
H ×4 at 0.4047 0.4389 0.3905; neighbours 1 O at 0.97 Å
H ×4 at 0.5570 0.4334 0.1334; neighbours 1 O at 0.97 Å
H ×4 at 0.4216 0.3264 0.0727; neighbours 1 O at 0.97 Å
H ×4 at 0.1963 0.6862 0.3381; neighbours 1 O at 0.97 Å
H ×4 at 0.1899 0.7896 0.2483; neighbours 1 O at 0.97 Å
H ×4 at 0.6123 0.6523 0.2289; neighbours 1 O at 0.97 Å
H ×4 at 0.4992 0.7755 0.1879; neighbours 1 O at 0.97 Å
H ×4 at 0.1043 0.4609 0.8819; neighbours 1 O at 0.97 Å
H ×4 at 0.1111 0.3390 0.9530; neighbours 1 O at 0.97 Å
Cl ×4 at 0.8236 0.5050 0.2623; neighbours 1 Ca at 2.72 Å
Cl ×4 at 0.7542 0.6415 0.5246; neighbours 1 Ca at 2.76 Å
Cl ×4 at 0.1617 0.7240 0.4968; neighbours 2 Ca at 2.70–2.85 Å
O ×4 at 0.1479 0.3574 0.1982; neighbours 2 H at 0.97 Å, 1 Ca at 2.38 Å
O ×4 at 0.4528 0.4615 0.3379; neighbours 2 H at 0.97 Å, 1 Ca at 2.51 Å
O ×4 at 0.4378 0.4186 0.0929; neighbours 2 H at 0.97 Å, 1 Ca at 2.39 Å
O ×4 at 0.1986 0.6955 0.2631; neighbours 2 H at 0.97 Å, 1 Ca at 2.37 Å
O ×4 at 0.4981 0.6818 0.2015; neighbours 2 H at 0.97 Å, 1 Ca at 2.42 Å
O ×4 at 0.0808 0.4315 0.9459; neighbours 2 H at 0.97 Å, 2 Ca at 2.54–2.68 Å
Volume 172.5 Å³ per formula unit, formation energy -2120 kJ/mol

### NaCeMo8H40C12S6O34
Space group C2/c (No. 15), 408 atoms in the conventional cell
Cell: a = 22.657 Å, b = 9.160 Å, c = 22.745 Å, β = 98.10 °
Na ×4 at 0.7500 0.7500 0.5000
Ce ×4 at 0.5000 0.5868 0.7500
Mo ×8 at 0.8028 0.4565 0.6315
Mo ×8 at 0.6715 0.4222 0.5578
Mo ×8 at 0.7294 0.3675 0.4387
Mo ×8 at 0.8619 0.3967 0.5117
H ×8 at 0.6000 0.2050 0.6629
H ×8 at 0.6790 0.2065 0.6790
H ×8 at 0.6356 0.1496 0.7356
H ×8 at 0.6986 0.5123 0.7989
H ×8 at 0.6932 0.3193 0.8091
H ×8 at 0.7371 0.3920 0.7552
H ×8 at 0.5504 0.5013 0.9769
H ×8 at 0.5008 0.3515 0.9555
H ×8 at 0.5783 0.3195 0.9845
H ×8 at 0.5541 0.2057 0.8186
H ×8 at 0.5800 0.1464 0.8927
H ×8 at 0.5031 0.1960 0.8724
H ×8 at 0.8080 0.2218 0.8372
H ×8 at 0.8284 0.3449 0.8972
H ×8 at 0.8396 0.3955 0.8227
H ×8 at 0.9993 0.3508 0.9037
H ×8 at 0.9448 0.4706 0.8646
H ×8 at 0.9377 0.4092 0.9384
H ×8 at 0.9208 0.3076 0.6544
H ×8 at 0.9115 0.3209 0.7200
C ×8 at 0.6377 0.2211 0.6977
C ×8 at 0.6976 0.4061 0.7771
C ×8 at 0.5464 0.3916 0.9585
C ×8 at 0.5488 0.2172 0.8651
C ×8 at 0.8392 0.3069 0.8546
C ×8 at 0.9525 0.3812 0.8963
S ×8 at 0.9115 0.2262 0.8659
S ×8 at 0.5664 0.4018 0.8857
S ×8 at 0.6341 0.4062 0.7210
O ×8 at 0.7996 0.6349 0.6097
O ×8 at 0.6758 0.6020 0.5381
O ×8 at 0.7307 0.5513 0.4291
O ×8 at 0.8520 0.5788 0.4966
O ×8 at 0.8312 0.4574 0.7051
O ×8 at 0.7197 0.4237 0.6334
O ×8 at 0.6026 0.3985 0.5773
O ×8 at 0.6573 0.3442 0.4747
O ×8 at 0.7029 0.2928 0.3693
O ×8 at 0.8134 0.3235 0.4374
O ×8 at 0.9318 0.3575 0.4974
O ×8 at 0.8726 0.4002 0.5962
O ×8 at 0.7647 0.3729 0.5331
O ×8 at 0.5171 0.4933 0.8513
O ×8 at 0.5811 0.4092 0.7557
O ×8 at 0.9271 0.2127 0.8032
O ×8 at 0.9390 0.2847 0.6946
Volume 1168.3 Å³ per formula unit, formation energy -9943 kJ/mol


Relaxed crystal structure

VAl
Space group Cmmm (No. 65), 4 atoms in the conventional cell
Cell: a = 3.675 Å, b = 3.863 Å, c = 4.022 Å
Al ×2 at 0.5000 0.0000 0.0000; neighbours 4 Al at 2.67 Å, 8 V at 2.72–2.79 Å
V ×2 at 0.0000 0.0000 0.5000; neighbours 6 V at 2.67–3.68 Å, 8 Al at 2.72–2.79 Å
Volume 28.5 Å³ per formula unit, formation energy -45 kJ/mol